Polymorphs of Li2Fe2Si4O11 (computed, from a machine-learned potential, ±12 kJ/mol)

A) P-1, 222.2 Å³ per formula unit, relative energy 119.4 kJ/mol; a = 7.015 Å, b = 7.725 Å, c = 9.623 Å, α = 98.5 °, β = 101.7 °, γ = 115.5 °
   Li: 4 O at 1.85–2.29 Å
   Fe: 5 to 6 O at 1.98–2.47 Å
   Si: 4 O at 1.58–1.66 Å
   O: 1 to 2 Si at 1.58–1.66 Å, 0 to 2 Fe at 1.98–2.47 Å, 0 to 3 Li at 1.85–2.29 Å
B) P-1, 224.1 Å³ per formula unit, relative energy 106.1 kJ/mol; a = 6.996 Å, b = 7.220 Å, c = 9.333 Å, α = 105.2 °, β = 98.8 °, γ = 92.2 °
   Li: 4 O at 1.87–2.01 Å
   Fe: 4 to 5 O at 1.98–2.52 Å
   Si: 4 O at 1.59–1.69 Å
   O: 1 to 2 Si at 1.59–1.69 Å, 0 to 2 Fe at 1.98–2.52 Å, 0 to 3 Li at 1.87–2.01 Å
C) P-1, 205.6 Å³ per formula unit, relative energy 0.0 kJ/mol; a = 6.951 Å, b = 7.389 Å, c = 8.638 Å, α = 99.7 °, β = 101.2 °, γ = 104.2 °
   Li: 4 to 5 O at 1.93–2.36 Å
   Fe: 6 O at 1.99–2.35 Å
   Si: 4 O at 1.58–1.66 Å
   O: 1 to 2 Si at 1.58–1.66 Å, 0 to 3 Fe at 1.99–2.35 Å, 0 to 2 Li at 1.93–2.36 Å


Polymorphs of Li2Fe2Si8O19 (±5 kcal/mol)

1) P1, 370.4 Å³ per formula unit, energy above the lowest 30.0 kcal/mol
   Li: 4 O at 1.93–2.16 Å
   Fe: 4 O at 1.94–2.19 Å
   Si: 4 O at 1.59–1.66 Å
   O: 1 to 2 Si at 1.59–1.66 Å, 0 to 2 Li at 1.93–2.16 Å, 0 to 2 Fe at 1.94–2.19 Å

2) P1, 394.5 Å³ per formula unit, energy above the lowest 0.0 kcal/mol
   Li: 4 O at 1.88–2.35 Å
   Fe: 4 to 5 O at 1.91–2.37 Å
   Si: 4 O at 1.57–1.65 Å
   O: 1 to 2 Si at 1.57–1.65 Å, 0 to 1 Li at 1.88–2.35 Å, 0 to 2 Fe at 1.91–2.37 Å

3) C2, 393.1 Å³ per formula unit, energy above the lowest 12.9 kcal/mol
   Li: 3 O at 1.91–2.15 Å
   Fe: 4 O at 1.96–2.03 Å
   Si: 4 O at 1.58–1.65 Å
   O: 1 to 2 Si at 1.58–1.65 Å, 0 to 2 Li at 1.91–2.15 Å, 0 to 2 Fe at 1.96–2.03 Å